## Relaxed crystal structure (computed, ±3 kJ/mol per atom)

Er2MnGe4O12
Space group Cmme (No. 67), 76 atoms in the conventional cell
Cell: a = 13.880 Å, b = 14.012 Å, c = 4.947 Å
Er ×4 at 0.2500 0.2500 0.0000; neighbours 6 O at 2.18–2.39 Å
Er ×4 at 0.7500 0.0000 0.0000; neighbours 8 O at 2.32–2.35 Å
Mn ×4 at 0.5000 0.0000 0.0000; neighbours 6 O at 2.12–2.50 Å
Ge ×16 at 0.6130 0.8657 0.4936; neighbours 4 O at 1.71–1.82 Å
O ×16 at 0.6158 0.0523 0.7627; neighbours 1 Ge at 1.71 Å, 1 Mn at 2.12 Å, 1 Er at 2.32 Å
O ×16 at 0.1970 0.1327 0.7507; neighbours 1 Ge at 1.73 Å, 2 Er at 2.18–2.35 Å
O ×8 at 0.5000 0.1323 0.3390; neighbours 2 Ge at 1.77 Å, 1 Mn at 2.50 Å
O ×8 at 0.6250 0.7500 0.3313; neighbours 2 Ge at 1.82 Å, 1 Er at 2.39 Å
Volume 240.5 Å³ per formula unit, formation energy -4759 kJ/mol

---

## Relaxed crystal structures (±0.05 eV per atom)

### Er6MnGe2S14
Space group P3 (No. 143), 23 atoms in the conventional cell
Cell: a = 9.678 Å, c = 5.764 Å
Er ×3 at 0.4715 0.4437 0.2579; neighbours 8 S at 2.70–3.32 Å
Er ×3 at 0.1951 0.8873 0.7640; neighbours 8 S at 2.69–3.27 Å
Mn ×1 at 0.3333 0.6667 0.4690; neighbours 6 S at 2.54–2.59 Å
Ge ×1 at 0.6667 0.3333 0.8358; neighbours 4 S at 2.18–2.22 Å
Ge ×1 at 0.0000 0.0000 0.3437; neighbours 4 S at 2.18–2.21 Å
S ×3 at 0.7571 0.5711 0.9976; neighbours 1 Ge at 2.22 Å, 3 Er at 2.76–2.96 Å
S ×3 at 0.9086 0.7621 0.5042; neighbours 1 Ge at 2.21 Å, 3 Er at 2.77–2.98 Å
S ×3 at 0.4354 0.5137 0.7047; neighbours 1 Mn at 2.54 Å, 4 Er at 2.69–3.32 Å
S ×3 at 0.2331 0.8214 0.2183; neighbours 1 Mn at 2.59 Å, 4 Er at 2.70–3.27 Å
S ×1 at 0.6667 0.3333 0.4581; neighbours 1 Ge at 2.18 Å, 3 Er at 2.84 Å
S ×1 at 0.0000 0.0000 0.9652; neighbours 1 Ge at 2.18 Å, 3 Er at 2.86 Å
Volume 467.6 Å³ per formula unit, formation energy -41.68 eV per formula unit
Same arrangement of atoms: AgDy6Ge2S14, MgEr6Ge2S14, MgY6Ge2S14, ZnY6Si2S14

### NaErGeO4
Space group Pnma (No. 62), 28 atoms in the conventional cell
Cell: a = 11.313 Å, b = 6.414 Å, c = 5.241 Å
Na ×4 at 0.0000 0.0000 0.0000; neighbours 6 O at 2.35–2.51 Å
Er ×4 at 0.2226 0.7500 0.5028; neighbours 6 O at 2.19–2.33 Å
Ge ×4 at 0.9026 0.7500 0.5552; neighbours 4 O at 1.72–1.78 Å
O ×8 at 0.1741 0.0424 0.2914; neighbours 1 Ge at 1.78 Å, 2 Er at 2.25–2.33 Å, 1 Na at 2.51 Å
O ×4 at 0.0458 0.7500 0.6751; neighbours 1 Ge at 1.74 Å, 1 Er at 2.19 Å, 2 Na at 2.40 Å
O ×4 at 0.3901 0.7500 0.2723; neighbours 1 Ge at 1.72 Å, 1 Er at 2.25 Å, 2 Na at 2.35 Å
Volume 95.1 Å³ per formula unit, formation energy -19.74 eV per formula unit

### ErNi2Ge2
Space group I4/mmm (No. 139), 10 atoms in the conventional cell
Cell: a = 3.993 Å, c = 9.797 Å
Er ×2 at 0.0000 0.0000 0.0000; neighbours 10 Ge at 3.08–3.66 Å, 8 Ni at 3.16 Å, 4 Er at 3.99 Å
Ni ×4 at 0.5000 0.0000 0.2500; neighbours 4 Ge at 2.34 Å, 4 Ni at 2.82 Å, 4 Er at 3.16 Å
Ge ×4 at 0.5000 0.5000 0.1262; neighbours 4 Ni at 2.34 Å, 1 Ge at 2.47 Å, 5 Er at 3.08–3.66 Å
Volume 78.1 Å³ per formula unit, formation energy -3.77 eV per formula unit
Same arrangement of atoms: GdNi2P2, NdNi2As2, CeRu2Si2, ThRu2Si2

### Er2NiGe6
Space group Amm2 (No. 38), 18 atoms in the conventional cell
Cell: a = 3.995 Å, b = 3.942 Å, c = 21.076 Å
Er ×2 at 0.5000 0.5000 0.7222; neighbours 10 Ge at 2.93–3.12 Å, 6 Er at 3.94–4.00 Å
Er ×2 at 0.5000 0.0000 0.8873; neighbours 10 Ge at 3.01–3.31 Å, 4 Ni at 3.05 Å, 6 Er at 3.94–4.00 Å
Ni ×2 at 0.0000 0.5000 0.9441; neighbours 5 Ge at 2.27–2.34 Å, 4 Er at 3.05 Å
Ge ×2 at 0.5000 0.0000 0.5015; neighbours 2 Ni at 2.34 Å, 5 Ge at 2.47–2.81 Å, 2 Er at 3.11 Å
Ge ×2 at 0.5000 0.0000 0.6185; neighbours 5 Ge at 2.47–2.81 Å, 2 Er at 2.94 Å
Ge ×2 at 0.0000 0.5000 0.5020; neighbours 2 Ni at 2.32 Å, 5 Ge at 2.48–2.81 Å, 2 Er at 3.14 Å
Ge ×2 at 0.0000 0.5000 0.6195; neighbours 5 Ge at 2.48–2.81 Å, 2 Er at 2.95 Å
Ge ×2 at 0.0000 0.5000 0.8362; neighbours 1 Ni at 2.27 Å, 2 Ge at 2.52 Å, 6 Er at 3.01–3.12 Å
Ge ×2 at 0.0000 0.0000 0.7619; neighbours 2 Ge at 2.52 Å, 6 Er at 2.93–3.31 Å
Volume 166.0 Å³ per formula unit, formation energy -5.11 eV per formula unit

### ErNiGe2
Space group Immm (No. 71), 32 atoms in the conventional cell
Cell: a = 4.115 Å, b = 8.406 Å, c = 15.720 Å
Er ×4 at 0.0000 0.5000 0.2041; neighbours 9 Ge at 2.87–3.40 Å, 6 Ni at 3.07–3.14 Å, 4 Er at 3.80–4.12 Å
Er ×4 at 0.0000 0.2582 0.0000; neighbours 4 Ni at 3.11 Å, 10 Ge at 3.14–3.24 Å, 6 Er at 3.80–4.34 Å
Ni ×8 at 0.0000 0.2498 0.3520; neighbours 5 Ge at 2.33–2.56 Å, 5 Er at 3.07–3.14 Å
Ge ×8 at 0.5000 0.6575 0.3033; neighbours 3 Ni at 2.33–2.56 Å, 1 Ge at 2.65 Å, 4 Er at 2.88–3.21 Å
Ge ×4 at 0.0000 0.5000 0.4205; neighbours 2 Ni at 2.36 Å, 1 Ge at 2.50 Å, 5 Er at 3.24–3.40 Å
Ge ×4 at 0.5000 0.5000 0.0770; neighbours 2 Ni at 2.38 Å, 1 Ge at 2.42 Å, 6 Er at 2.87–3.14 Å
Volume 68.0 Å³ per formula unit, formation energy -3.07 eV per formula unit

### ErNiGe3
Space group Cmmm (No. 65), 20 atoms in the conventional cell
Cell: a = 4.041 Å, b = 21.376 Å, c = 4.026 Å
Er ×4 at 0.0000 0.3322 0.5000; neighbours 10 Ge at 3.04–3.18 Å, 4 Ni at 3.10 Å, 6 Er at 4.03–4.05 Å
Ni ×4 at 0.0000 0.1110 0.0000; neighbours 5 Ge at 2.26–2.32 Å, 4 Er at 3.10 Å
Ge ×4 at 0.0000 0.2169 0.0000; neighbours 1 Ni at 2.26 Å, 2 Ge at 2.47 Å, 6 Er at 3.04–3.18 Å
Ge ×4 at 0.0000 0.0572 0.5000; neighbours 2 Ni at 2.32 Å, 5 Ge at 2.45–2.85 Å, 2 Er at 3.11 Å
Ge ×4 at 0.0000 0.4426 0.0000; neighbours 2 Ni at 2.32 Å, 5 Ge at 2.45–2.85 Å, 2 Er at 3.10 Å
Volume 86.9 Å³ per formula unit, formation energy -3.14 eV per formula unit

### Er4Ge3O15
Space group P-1 (No. 2), 44 atoms in the conventional cell
Cell: a = 6.890 Å, b = 9.298 Å, c = 9.425 Å, α = 68.05 °, β = 87.93 °, γ = 89.73 °
Er ×2 at 0.2439 0.8541 0.4174; neighbours 7 O at 2.16–2.62 Å
Er ×2 at 0.7292 0.4286 0.8437; neighbours 8 O at 2.20–2.94 Å
Er ×2 at 0.2485 0.9073 0.7775; neighbours 8 O at 2.16–2.96 Å
Er ×2 at 0.7374 0.8048 0.8941; neighbours 7 O at 2.17–2.58 Å
Ge ×1 at 0.0000 0.5000 0.5000; neighbours 6 O at 1.86–1.91 Å
Ge ×1 at 0.5000 0.5000 0.5000; neighbours 6 O at 1.86–1.93 Å
Ge ×2 at 0.2591 0.2295 0.4627; neighbours 4 O at 1.72–1.76 Å
Ge ×2 at 0.7644 0.4683 0.2263; neighbours 4 O at 1.73–1.76 Å
O ×2 at 0.0486 0.2865 0.5385; neighbours 2 Ge at 1.76–1.91 Å, 1 Er at 2.35 Å
O ×2 at 0.9672 0.5391 0.2891; neighbours 2 Ge at 1.76–1.90 Å, 1 Er at 2.36 Å
O ×2 at 0.4580 0.2911 0.5366; neighbours 2 Ge at 1.75–1.86 Å, 1 Er at 2.41 Å
O ×2 at 0.5560 0.5441 0.2854; neighbours 2 Ge at 1.76–1.93 Å, 1 Er at 2.31 Å
O ×2 at 0.2786 0.0311 0.5242; neighbours 1 Ge at 1.72 Å, 2 Er at 2.23 Å
O ×2 at 0.7721 0.5332 0.0276; neighbours 1 Ge at 1.74 Å, 2 Er at 2.31–2.38 Å
O ×2 at 0.2369 0.7308 0.6806; neighbours 1 Ge at 1.73 Å, 2 Er at 2.16–2.31 Å
O ×2 at 0.7286 0.6835 0.7350; neighbours 1 Ge at 1.73 Å, 2 Er at 2.19 Å
O ×2 at 0.7481 0.4317 0.5705; neighbours 2 Ge at 1.86 Å, 2 Er at 2.56–2.62 Å
O ×2 at 0.9393 0.9698 0.7347; neighbours 3 Er at 2.16–2.22 Å
O ×2 at 0.0492 0.7660 0.0137; neighbours 1 O at 1.43 Å, 3 Er at 2.39–2.49 Å
O ×2 at 0.5424 0.0034 0.7695; neighbours 3 Er at 2.20–2.26 Å
O ×2 at 0.4332 0.7513 0.9696; neighbours 3 Er at 2.19–2.28 Å
O ×2 at 0.9139 0.1245 0.9167; neighbours 2 O at 1.31–1.43 Å, 2 Er at 2.94–2.96 Å
O ×2 at 0.1913 0.9917 0.9893; neighbours 1 O at 1.31 Å, 2 Er at 2.42–2.58 Å
Volume 279.8 Å³ per formula unit, formation energy -55.18 eV per formula unit

### Er2GeO5
Space group C2/c (No. 15), 96 atoms in the conventional cell
Cell: a = 11.315 Å, b = 11.141 Å, c = 11.170 Å, β = 95.45 °
Er ×8 at 0.1502 0.8532 0.4357; neighbours 6 O at 2.20–2.35 Å
Er ×8 at 0.8182 0.1806 0.2509; neighbours 6 O at 2.20–2.28 Å
Er ×8 at 0.4838 0.8598 0.0696; neighbours 6 O at 2.20–2.35 Å
Ge ×8 at 0.1663 0.8972 0.0475; neighbours 4 O at 1.74–1.78 Å
Ge ×4 at 0.5000 0.8624 0.7500; neighbours 4 O at 1.75 Å
O ×8 at 0.3335 0.7912 0.4237; neighbours 4 Er at 2.20–2.28 Å
O ×8 at 0.2954 0.8269 0.1080; neighbours 1 Ge at 1.74 Å, 2 Er at 2.24–2.28 Å
O ×8 at 0.1489 0.9629 0.6148; neighbours 1 Ge at 1.75 Å, 2 Er at 2.20–2.35 Å
O ×8 at 0.3711 0.7768 0.7177; neighbours 1 Ge at 1.75 Å, 2 Er at 2.24 Å
O ×8 at 0.4600 0.6917 0.9553; neighbours 1 Ge at 1.74 Å, 2 Er at 2.24–2.27 Å
O ×8 at 0.1800 0.9502 0.8995; neighbours 1 Ge at 1.78 Å, 2 Er at 2.23–2.26 Å
O ×4 at 0.5000 0.7621 0.2500; neighbours 4 Er at 2.25–2.28 Å
O ×8 at 0.4867 0.9498 0.8800; neighbours 1 Ge at 1.77 Å, 2 Er at 2.21–2.35 Å
Volume 116.8 Å³ per formula unit, formation energy -26.23 eV per formula unit